## Relaxed crystal structures (calculated, ±0.03 eV per atom)

### TmTe
Space group P6_3/mmc (No. 194), 4 atoms in the conventional cell
Cell: a = 4.220 Å, c = 7.721 Å
Tm ×2 at 0.6667 0.3333 0.7500; neighbours 6 Te at 3.11 Å, 12 Tm at 4.22–4.57 Å
Te ×2 at 0.0000 0.0000 0.5000; neighbours 6 Tm at 3.11 Å
Volume 59.6 Å³ per formula unit, formation energy -2.89 eV per formula unit
Same arrangement of atoms: TiAs, VP, NbC

### TmTe
Space group P6_3/mmc (No. 194), 4 atoms in the conventional cell
Cell: a = 4.376 Å, c = 7.525 Å
Tm ×2 at 0.0000 0.0000 0.5000; neighbours 6 Te at 3.15 Å, 8 Tm at 3.76–4.38 Å
Te ×2 at 0.3333 0.6667 0.2500; neighbours 6 Tm at 3.15 Å
Volume 62.4 Å³ per formula unit, formation energy -3.06 eV per formula unit
Same arrangement of atoms: ScTe, TiAs

### TmTe
Space group Pm-3m (No. 221), 2 atoms in the conventional cell
Cell: a = 3.725 Å
Tm ×1 at 0.5000 0.5000 0.5000; neighbours 8 Te at 3.23 Å, 6 Tm at 3.73 Å
Te ×1 at 0.0000 0.0000 0.0000; neighbours 8 Tm at 3.23 Å
Volume 51.7 Å³ per formula unit, formation energy -2.60 eV per formula unit
Same arrangement of atoms: EuCu, CaMg, EuCd, AuAl

### TmTe2
Space group P4/nmm (No. 129), 6 atoms in the conventional cell, origin choice 2
Cell: a = 4.354 Å, c = 8.713 Å
Tm ×2 at 0.7500 0.7500 0.7266; neighbours 9 Te at 3.10–3.23 Å, 4 Tm at 4.35 Å
Te ×2 at 0.7500 0.2500 0.0000; neighbours 4 Te at 3.08 Å, 4 Tm at 3.23 Å
Te ×2 at 0.7500 0.7500 0.3708; neighbours 5 Tm at 3.10–3.19 Å
Volume 82.6 Å³ per formula unit, formation energy -3.93 eV per formula unit
Same arrangement of atoms: DyTe2, UTe2, NdTe2, ErTe2